## Crystal structures of IrS2Cl3O7 (calculated, from a machine-learned potential, ±2 kcal/mol)

a) P-1, 235.2 Å³ per formula unit, energy above the lowest 86.8 kcal/mol; a = 7.153 Å, b = 8.016 Å, c = 8.577 Å, α = 92.3 °, β = 105.4 °, γ = 95.9 °
   Ir: 3 O at 1.76–2.15 Å, 3 Cl at 2.30–2.33 Å
   S: 3 O at 1.41–1.61 Å, 0 to 1 Cl at 2.31 Å
   Cl: 1 Ir at 2.30–2.33 Å, 0 to 1 S at 2.31 Å
   O: 0 to 1 S at 1.41–1.61 Å, 0 to 1 Ir at 1.76–2.15 Å, 0 to 1 O at 1.55 Å

b) P1, 237.0 Å³ per formula unit, energy above the lowest 0.0 kcal/mol; a = 7.467 Å, b = 7.801 Å, c = 8.503 Å, α = 88.3 °, β = 88.1 °, γ = 73.3 °
   Ir: 3 O at 2.04–2.09 Å, 3 Cl at 2.19–2.22 Å
   S: 3 to 4 O at 1.41–1.54 Å
   Cl: 1 Ir at 2.19–2.22 Å
   O: 1 S at 1.41–1.54 Å, 0 to 1 Ir at 2.04–2.09 Å

## Crystal structures of IrSi3 (±0.6 kcal/mol)

A) P2_1, 60.4 Å³ per formula unit, relative energy 16.7 kcal/mol; a = 4.383 Å, b = 6.035 Å, c = 4.788 Å, β = 107.4 °
   Si (0.333, 0.443, 0.188): 4 Si at 2.37–2.53 Å, 3 Ir at 2.48–2.59 Å
   Si (0.806, 0.207, 0.463): 3 Ir at 2.49–2.56 Å, 2 Si at 2.51–2.53 Å
   Si (0.782, 0.531, 0.017): 2 Si at 2.37–2.41 Å, 2 Ir at 2.37–2.44 Å
   Ir (0.628, 0.819, 0.308): 8 Si at 2.37–2.59 Å

B) C2/m, 63.8 Å³ per formula unit, relative energy 0.0 kcal/mol; a = 7.097 Å, b = 3.890 Å, c = 9.263 Å, β = 94.4 °
   Si (0.809, 0.000, 0.946): 3 Si at 2.37–2.44 Å, 1 Ir at 2.55 Å
   Si (0.649, 0.000, 0.416): 4 Ir at 2.44–2.47 Å
   Si (0.978, 0.000, 0.249): 3 Ir at 2.38–2.43 Å, 1 Si at 2.44 Å
   Ir (0.685, 0.000, 0.680): 8 Si at 2.38–2.55 Å

## Crystal structures of IrSn4 (±3 kJ/mol)

1) Ccce, 111.8 Å³ per formula unit, energy above the lowest 0.4 kJ/mol
   Sn: 2 Ir at 2.74 Å, 7 Sn at 2.95–3.29 Å
   Ir: 8 Sn at 2.74 Å
2) I4_1/acd, 111.8 Å³ per formula unit, energy above the lowest 0.0 kJ/mol
   Sn: 2 Ir at 2.74 Å, 7 Sn at 2.95–3.28 Å
   Ir: 8 Sn at 2.74 Å

## Crystal structures of IrTe2 (±1.9 kJ/mol)

a) Pnma, 70.7 Å³ per formula unit, energy above the lowest 7.9 kJ/mol; a = 13.375 Å, b = 3.980 Å, c = 5.312 Å
   Te (0.451, 0.750, 0.757): 3 Ir at 2.66–2.72 Å, 1 Te at 3.13 Å
   Te (0.307, 0.750, 0.293): 3 Ir at 2.60 Å, 1 Te at 3.13 Å
   Ir (0.867, 0.250, 0.488): 6 Te at 2.60–2.72 Å

b) Pnma, 71.8 Å³ per formula unit, energy above the lowest 0.0 kJ/mol; a = 22.520 Å, b = 4.004 Å, c = 6.370 Å
   Te (0.240, 0.750, 0.687): 3 Ir at 2.58–2.61 Å, 1 Te at 2.87 Å
   Te (0.491, 0.250, 0.224): 3 Ir at 2.66–2.70 Å
   Te (0.137, 0.750, 0.421): 3 Ir at 2.60–2.65 Å, 1 Te at 2.87 Å
   Te (0.122, 0.250, 0.949): 3 Ir at 2.64–2.68 Å
   Ir (0.576, 0.250, 0.933): 6 Te at 2.60–2.70 Å
   Ir (0.305, 0.250, 0.559): 6 Te at 2.58–2.68 Å

c) P-3m1, 70.8 Å³ per formula unit, energy above the lowest 11.6 kJ/mol; a = 3.907 Å, c = 5.358 Å
   Te (0.667, 0.333, 0.257): 3 Ir at 2.64 Å
   Ir (0.000, 0.000, 0.000): 6 Te at 2.64 Å

d) P-1, 70.8 Å³ per formula unit, energy above the lowest 11.3 kJ/mol; a = 3.935 Å, b = 6.646 Å, c = 14.369 Å, α = 98.2 °, β = 92.5 °, γ = 107.1 °
   Te (0.782, 0.704, 0.089): 3 Ir at 2.59–2.64 Å
   Te (0.485, 0.840, 0.888): 3 Ir at 2.62–2.70 Å
   Te (0.056, 0.054, 0.685): 3 Ir at 2.63–2.65 Å
   Te (0.633, 0.273, 0.484): 3 Ir at 2.65 Å
   Te (0.205, 0.484, 0.278): 3 Ir at 2.64–2.69 Å
   Ir (0.860, 0.568, 0.912): 6 Te at 2.59–2.70 Å, 1 Ir at 3.08 Å
   Ir (0.425, 0.784, 0.703): 6 Te at 2.62–2.65 Å
   Ir (0.000, 0.000, 0.500): 6 Te at 2.63–2.66 Å

e) Pa-3, 66.6 Å³ per formula unit, energy above the lowest 16.8 kJ/mol; a = 6.434 Å
   Te (0.866, 0.634, 0.366): 3 Ir at 2.65 Å, 1 Te at 2.99 Å
   Ir (0.500, 0.000, 0.000): 6 Te at 2.65 Å

f) C2/m, 70.2 Å³ per formula unit, energy above the lowest 3.0 kJ/mol; a = 19.926 Å, b = 3.993 Å, c = 5.292 Å, β = 90.8 °
   Te (0.879, 0.000, 0.287): 3 Ir at 2.62–2.65 Å, 1 Te at 3.19 Å
   Te (0.779, 0.000, 0.755): 3 Ir at 2.66–2.73 Å, 1 Te at 3.19 Å
   Te (0.544, 0.000, 0.221): 3 Ir at 2.59–2.64 Å, 1 Te at 2.92 Å
   Ir (0.500, 0.500, 0.500): 6 Te at 2.64 Å
   Ir (0.840, 0.500, 0.999): 6 Te at 2.59–2.73 Å